Relaxed crystal structure (calculated, machine-learned potential, ±0.03 eV per atom)

### TmC8N4Cl7
Space group P2_1 (No. 4), 40 atoms in the conventional cell
Cell: a = 7.349 Å, b = 9.688 Å, c = 12.413 Å, β = 100.66 °
Tm ×2 at 0.1290 0.4876 0.3793
C ×2 at 0.8044 0.6930 0.0195
C ×2 at 0.3201 0.2820 0.3620
C ×2 at 0.1289 0.7840 0.0763
C ×2 at 0.4973 0.1160 0.2637
C ×2 at 0.4327 0.6703 0.8204
C ×2 at 0.0262 0.3683 0.5319
C ×2 at 0.2688 0.5270 0.9439
C ×2 at 0.9543 0.4966 0.6991
N ×2 at 0.9729 0.7444 0.0595
N ×2 at 0.4031 0.2009 0.3221
N ×2 at 0.3442 0.5900 0.8840
N ×2 at 0.9811 0.4302 0.6241
Cl ×2 at 0.6730 0.6959 0.1205
Cl ×2 at 0.8153 0.3533 0.4270
Cl ×2 at 0.8880 0.6950 0.4309
Cl ×2 at 0.5477 0.3409 0.1481
Cl ×2 at 0.4017 0.6373 0.4073
Cl ×2 at 0.0254 0.4407 0.1859
Cl ×2 at 0.5134 0.9472 0.3010
Volume 434.3 Å³ per formula unit, formation energy 4.72 eV per formula unit